Relaxed crystal structures (computed, from a machine-learned potential, ±0.03 eV/atom)

Y4N2S3
Space group Pnma (No. 62), 36 atoms in the conventional cell
Cell: a = 6.538 Å, b = 11.239 Å, c = 9.842 Å
Y ×4 at 0.1159 0.2500 0.8502; neighbours 2 N at 2.22 Å, 4 S at 2.83–2.92 Å
Y ×4 at 0.2156 0.2500 0.4519; neighbours 2 N at 2.18 Å, 4 S at 2.71–3.12 Å
Y ×8 at 0.1716 0.4636 0.1161; neighbours 2 N at 2.17–2.21 Å, 5 S at 2.81–3.66 Å
S ×4 at 0.3617 0.2500 0.1940; neighbours 6 Y at 2.71–3.66 Å
S ×8 at 0.0491 0.5907 0.3567; neighbours 6 Y at 2.83–3.20 Å
N ×8 at 0.0538 0.6233 0.0192; neighbours 4 Y at 2.17–2.22 Å
Volume 180.8 Å³ per formula unit, formation energy -2.125 eV/atom

---

Li3VP2O8
Space group P1 (No. 1), 42 atoms in the conventional cell
Cell: a = 7.105 Å, b = 8.279 Å, c = 8.283 Å, α = 119.89 °, β = 90.17 °, γ = 90.12 °
Li ×1 at 0.3499 0.3471 0.3126; neighbours 4 O at 1.93–2.08 Å
Li ×1 at 0.3500 0.9652 0.6534; neighbours 4 O at 1.94–2.07 Å
Li ×1 at 0.3751 0.0011 0.0011; neighbours 3 O at 1.94 Å
Li ×1 at 0.5104 0.3333 0.6671; neighbours 6 O at 2.12–2.28 Å
Li ×1 at 0.6563 0.3027 0.9686; neighbours 4 O at 1.96–2.02 Å
Li ×1 at 0.3501 0.6883 0.0342; neighbours 4 O at 1.93–2.08 Å
Li ×1 at 0.5042 0.6669 0.3330; neighbours 6 O at 2.07–2.32 Å
Li ×1 at 0.6563 0.0316 0.3346; neighbours 4 O at 1.96–2.01 Å
Li ×1 at 0.6568 0.6650 0.6964; neighbours 4 O at 1.97–2.02 Å
V ×1 at 0.9886 0.0001 1.0000; neighbours 6 O at 1.99–2.12 Å
V ×1 at 0.9218 0.3339 0.6676; neighbours 6 O at 1.92–2.08 Å
V ×1 at 0.0828 0.6659 0.3324; neighbours 6 O at 1.92–2.08 Å
P ×1 at 0.2342 0.0381 0.3508; neighbours 4 O at 1.50–1.56 Å
P ×1 at 0.2355 0.3131 0.9618; neighbours 4 O at 1.51–1.55 Å
P ×1 at 0.2347 0.6493 0.6868; neighbours 4 O at 1.50–1.55 Å
P ×1 at 0.7712 0.3524 0.3159; neighbours 4 O at 1.51–1.55 Å
P ×1 at 0.7702 0.6840 0.0373; neighbours 4 O at 1.51–1.55 Å
P ×1 at 0.7716 0.9628 0.6472; neighbours 4 O at 1.50–1.55 Å
O ×1 at 0.8074 0.1406 0.2089; neighbours 1 P at 1.54 Å, 1 Li at 2.00 Å, 1 V at 2.00 Å
O ×1 at 0.4127 0.1570 0.3901; neighbours 1 P at 1.53 Å, 3 Li at 1.96–2.13 Å
O ×1 at 0.0709 0.1611 0.4522; neighbours 1 P at 1.50 Å, 1 V at 1.96 Å
O ×1 at 0.7388 0.4068 0.5220; neighbours 1 P at 1.55 Å, 2 Li at 1.98–2.28 Å, 1 V at 2.06 Å
O ×1 at 0.7391 0.1153 0.5932; neighbours 1 P at 1.55 Å, 2 Li at 1.98–2.28 Å, 1 V at 2.05 Å
O ×1 at 0.8095 0.0689 0.8597; neighbours 1 P at 1.55 Å, 1 V at 1.99 Å, 1 Li at 2.00 Å
O ×1 at 0.0688 0.5472 0.7065; neighbours 1 P at 1.50 Å, 1 V at 1.93 Å
O ×1 at 0.0698 0.2946 0.8399; neighbours 1 P at 1.51 Å, 1 V at 1.92 Å
O ×1 at 0.1983 0.2030 0.0652; neighbours 1 P at 1.55 Å, 2 Li at 1.94–2.08 Å, 1 V at 2.10 Å
O ×1 at 0.4115 0.2321 0.8414; neighbours 1 P at 1.53 Å, 3 Li at 1.96–2.12 Å
O ×1 at 0.4116 0.6078 0.7662; neighbours 1 P at 1.53 Å, 3 Li at 1.97–2.12 Å
O ×1 at 0.7363 0.4783 0.8865; neighbours 1 P at 1.55 Å, 2 Li at 1.97–2.26 Å, 1 V at 2.08 Å
O ×1 at 0.2697 0.5174 0.1145; neighbours 1 P at 1.54 Å, 2 Li at 1.93–2.31 Å, 1 V at 2.08 Å
O ×1 at 0.5945 0.3969 0.2387; neighbours 1 P at 1.53 Å, 3 Li at 1.95–2.07 Å
O ×1 at 0.5942 0.7628 0.1581; neighbours 1 P at 1.53 Å, 3 Li at 1.95–2.07 Å
O ×1 at 0.8099 0.7905 0.9320; neighbours 1 P at 1.54 Å, 1 V at 1.99 Å, 1 Li at 2.01 Å
O ×1 at 0.9370 0.7051 0.1601; neighbours 1 P at 1.51 Å, 1 V at 1.92 Å
O ×1 at 0.9385 0.4524 0.2934; neighbours 1 P at 1.51 Å, 1 V at 1.92 Å
O ×1 at 0.1977 0.9341 0.1369; neighbours 1 P at 1.56 Å, 2 Li at 1.95–2.08 Å, 1 V at 2.10 Å
O ×1 at 0.2669 0.8837 0.4015; neighbours 1 P at 1.55 Å, 2 Li at 1.94–2.32 Å, 1 V at 2.06 Å
O ×1 at 0.2673 0.5985 0.4821; neighbours 1 P at 1.55 Å, 2 Li at 1.93–2.32 Å, 1 V at 2.06 Å
O ×1 at 0.9363 0.8393 0.5482; neighbours 1 P at 1.50 Å, 1 V at 1.95 Å
O ×1 at 0.5933 0.8432 0.6047; neighbours 1 P at 1.53 Å, 3 Li at 1.94–2.08 Å
O ×1 at 0.2001 0.8627 0.7971; neighbours 1 P at 1.55 Å, 2 Li at 1.94–2.07 Å, 1 V at 2.12 Å
Volume 140.8 Å³ per formula unit, formation energy -2.631 eV/atom

---

Li3TlF6
Space group Fm-3m (No. 225), 40 atoms in the conventional cell
Cell: a = 8.083 Å
Li ×8 at 0.2500 0.7500 0.7500
Li ×4 at 0.0000 0.5000 0.0000; neighbours 6 F at 1.93 Å
Tl ×4 at 0.0000 0.0000 0.0000; neighbours 6 F at 2.11 Å
F ×24 at 0.0000 0.5000 0.7607; neighbours 1 Li at 1.93 Å, 1 Tl at 2.11 Å
Volume 132.0 Å³ per formula unit, formation energy -2.354 eV/atom